TeO2 with oxides of the alkaline earth metals (computed, ±50 kJ/mol)

element,reaction,reaction energy per formula unit formed (kJ/mol)
Mg,3 MgO + 4 TeO2 -> Mg3Te4O11,-35
Sr,3 SrO + 4 TeO2 -> Sr3Te4O11,-475
Ba,3 BaO + 4 TeO2 -> Ba3Te4O11,-572


TeO2 with oxides of the alkaline earth metals (±14 kJ/mol)

element,reaction,energy per formula unit of product (kJ/mol)
Ca,CaO + TeO2 ⟶ CaTeO3,-109
Sr,SrO + TeO2 ⟶ SrTeO3,-142
Ba,BaO + TeO2 ⟶ BaTeO3,-179